Crystal structures (computed, machine-learned potential, ±0.05 eV per atom)

### Ca2CuH4As2O10
Space group P2_1/c (No. 14), 38 atoms in the conventional cell
Cell: a = 5.862 Å, b = 12.765 Å, c = 5.706 Å, β = 109.89 °
Ca ×4 at 0.4348 0.3774 0.2871
Cu ×2 at 0.0000 0.5000 0.5000
As ×4 at 0.7719 0.3786 0.9539
H ×4 at 0.2873 0.3561 0.7160
H ×4 at 0.0888 0.2953 0.5113
O ×4 at 0.7603 0.4621 0.1827
O ×4 at 0.6957 0.4460 0.6850
O ×4 at 0.0449 0.3245 0.0208
O ×4 at 0.5485 0.2940 0.9491
O ×4 at 0.1762 0.3645 0.5443
Volume 200.8 Å³ per formula unit, formation energy -35.37 eV per formula unit

### CaCuHAsO5
Space group P2_12_12_1 (No. 19), 36 atoms in the conventional cell
Cell: a = 5.804 Å, b = 7.335 Å, c = 9.235 Å
Ca ×4 at 0.5212 0.6340 0.6762
Cu ×4 at 0.2494 0.2544 0.5004
As ×4 at 0.9845 0.8830 0.6681
H ×4 at 0.9857 0.5082 0.4802
O ×4 at 0.0043 0.0631 0.5496
O ×4 at 0.9130 0.7103 0.5571
O ×4 at 0.7569 0.9008 0.7797
O ×4 at 0.2360 0.8611 0.7557
O ×4 at 0.9962 0.3901 0.4310
Volume 98.3 Å³ per formula unit, formation energy -16.97 eV per formula unit